Crystal structure (calculated, ±3 kJ/mol per atom)

TcF6
Space group Pnma (No. 62), 28 atoms in the conventional cell
Cell: a = 9.228 Å, b = 8.435 Å, c = 4.872 Å
Tc ×4 at 0.6286 0.2500 0.0853; neighbours 6 F at 1.81 Å
F ×4 at 0.5113 0.2500 0.7849; neighbours 1 Tc at 1.82 Å
F ×4 at 0.7454 0.2500 0.3868; neighbours 1 Tc at 1.82 Å
F ×8 at 0.5172 0.0980 0.2416; neighbours 1 Tc at 1.81 Å
F ×8 at 0.7405 0.0982 0.9304; neighbours 1 Tc at 1.81 Å
Volume 94.8 Å³ per formula unit, formation energy -1227 kJ/mol